Crystal structures (computed, machine-learned potential, ±0.05 eV/atom)

### Mg2Si
Space group P-1 (No. 2), 12 atoms in the conventional cell
Cell: a = 5.150 Å, b = 6.571 Å, c = 7.633 Å, α = 107.35 °, β = 100.58 °, γ = 98.76 °
Mg ×2 at 0.1295 0.6021 0.2374
Mg ×2 at 0.2398 0.9260 0.0452
Mg ×2 at 0.6242 0.4020 0.3348
Mg ×2 at 0.2884 0.0635 0.5892
Si ×2 at 0.9195 0.7675 0.6759
Si ×2 at 0.3556 0.3230 0.9374
Volume 59.1 Å³ per formula unit, formation energy 0.018 eV/atom

### BaMg6Sb
Space group Amm2 (No. 38), 16 atoms in the conventional cell
Cell: a = 4.852 Å, b = 6.583 Å, c = 13.807 Å
Ba ×2 at 0.5000 0.5000 0.2943
Mg ×4 at 0.5000 0.2235 0.0660
Mg ×2 at 0.5000 0.0000 0.3692
Mg ×4 at 0.0000 0.7414 0.4371
Mg ×2 at 0.0000 0.0000 0.2141
Sb ×2 at 0.0000 0.5000 0.1157
Volume 220.5 Å³ per formula unit, formation energy -0.116 eV/atom

### Ce3HfSb5
Space group P6_3/mcm (No. 193), 18 atoms in the conventional cell
Cell: a = 9.409 Å, c = 6.247 Å
Ce ×6 at 0.0000 0.3836 0.7500
Hf ×2 at 0.0000 0.0000 0.5000
Sb ×6 at 0.0000 0.7378 0.7500
Sb ×4 at 0.6667 0.3333 0.5000
Volume 239.5 Å³ per formula unit, formation energy -1.167 eV/atom


Crystal structure (±0.05 eV per atom)

Ti9Mn2Ru18B8
Space group P4/mbm (No. 127), 74 atoms in the conventional cell
Cell: a = 17.512 Å, c = 2.972 Å
Ti ×4 at 0.8033 0.3033 0.5000; neighbours 10 Ru at 2.66–3.19 Å, 4 B at 2.68–2.85 Å, 3 Ti at 2.97–3.25 Å
Ti ×2 at 0.5000 0.5000 0.5000; neighbours 8 Ru at 2.57 Å, 6 Ti at 2.97–3.34 Å
Ti ×8 at 0.6875 0.5360 0.5000; neighbours 3 B at 2.63–2.89 Å, 10 Ru at 2.78–2.89 Å, 4 Ti at 2.97–3.42 Å
Ti ×4 at 0.8278 0.6722 0.5000; neighbours 8 Ru at 2.54–2.58 Å, 5 Ti at 2.97–3.42 Å, 1 Mn at 3.02 Å
Mn ×4 at 0.9498 0.5502 0.5000; neighbours 3 Mn at 2.49–2.97 Å, 2 B at 2.52 Å, 8 Ru at 2.60–2.82 Å, 1 Ti at 3.02 Å
B ×8 at 0.6703 0.3794 0.5000; neighbours 6 Ru at 2.15–2.21 Å, 3 Ti at 2.63–2.76 Å
B ×8 at 0.8354 0.4627 0.5000; neighbours 6 Ru at 2.16–2.21 Å, 1 Mn at 2.52 Å, 2 Ti at 2.85–2.89 Å
Ru ×8 at 0.7545 0.4195 0.0000; neighbours 4 B at 2.19–2.21 Å, 6 Ru at 2.66–2.97 Å, 4 Ti at 2.66–2.78 Å
Ru ×4 at 0.9174 0.4174 0.0000; neighbours 4 B at 2.21 Å, 4 Mn at 2.82 Å, 6 Ru at 2.83–2.97 Å, 2 Ti at 3.19 Å
Ru ×8 at 0.8282 0.5521 0.0000; neighbours 2 B at 2.16 Å, 4 Ti at 2.58–2.89 Å, 2 Mn at 2.60 Å, 6 Ru at 2.66–2.97 Å
Ru ×8 at 0.6686 0.2898 0.0000; neighbours 2 B at 2.16 Å, 6 Ti at 2.54–2.80 Å, 6 Ru at 2.73–3.00 Å
Ru ×8 at 0.5983 0.4311 0.0000; neighbours 2 B at 2.15 Å, 6 Ti at 2.57–2.83 Å, 6 Ru at 2.74–2.97 Å
Volume 455.7 Å³ per formula unit, formation energy -20.34 eV per formula unit
Same arrangement of atoms: Ti9Fe2Ru18B8, Ti9Ru18Ni2B8, Ti9Ru18Co2B8, Ti9Ru18Cu2B8